Relaxed crystal structures (computed, ±1.2 kcal/mol per atom)

Mg14NiCrO16
Space group Pmmm (No. 47), 32 atoms in the conventional cell
Cell: a = 4.192 Å, b = 8.343 Å, c = 8.456 Å
Mg ×1 at 0.5000 0.0000 0.0000
Mg ×1 at 0.5000 0.5000 0.5000
Mg ×2 at 0.0000 0.2512 0.0000
Mg ×2 at 0.0000 0.2507 0.5000
Mg ×2 at 0.0000 0.5000 0.7514
Mg ×2 at 0.0000 0.0000 0.7534
Mg ×4 at 0.5000 0.2502 0.7528
Cr ×1 at 0.5000 0.0000 0.5000
Ni ×1 at 0.5000 0.5000 0.0000
O ×2 at 0.5000 0.5000 0.7478
O ×2 at 0.5000 0.0000 0.7612
O ×4 at 0.0000 0.2501 0.7497
O ×1 at 0.0000 0.5000 0.0000
O ×1 at 0.0000 0.0000 0.0000
O ×1 at 0.0000 0.5000 0.5000
O ×1 at 0.0000 0.0000 0.5000
O ×2 at 0.5000 0.2514 0.0000
O ×2 at 0.5000 0.2492 0.5000
Volume 295.7 Å³ per formula unit, formation energy -2149 kcal/mol

---

Pr5Mo32O54
Space group P2_1/c (No. 14), 182 atoms in the conventional cell
Cell: a = 10.140 Å, b = 9.064 Å, c = 22.830 Å, β = 105.11 °
Pr ×4 at 0.9724 0.5026 0.0806
Pr ×4 at 0.2689 0.5064 0.7951
Pr ×2 at 0.5000 0.0000 0.0000
Mo ×4 at 0.9050 0.3784 0.7414
Mo ×4 at 0.6578 0.3787 0.7670
Mo ×4 at 0.4360 0.1214 0.1768
Mo ×4 at 0.0852 0.6248 0.5095
Mo ×4 at 0.8316 0.6166 0.6710
Mo ×4 at 0.3358 0.6217 0.3502
Mo ×4 at 0.5874 0.8814 0.4482
Mo ×4 at 0.1814 0.3792 0.2119
Mo ×4 at 0.6577 0.1217 0.5216
Mo ×4 at 0.0742 0.6164 0.3869
Mo ×4 at 0.1591 0.1327 0.0750
Mo ×4 at 0.6539 0.3808 0.9035
Mo ×4 at 0.5799 0.8782 0.1969
Mo ×4 at 0.5792 0.6237 0.0681
Mo ×4 at 0.8479 0.8728 0.0389
Mo ×4 at 0.9049 0.1144 0.8699
O ×4 at 0.8412 0.2395 0.5463
O ×4 at 0.4218 0.7689 0.0454
O ×4 at 0.4042 0.7713 0.3008
O ×4 at 0.7417 0.9959 0.0890
O ×4 at 0.4854 0.5086 0.7524
O ×4 at 0.5175 0.0071 0.6280
O ×4 at 0.9271 0.7512 0.1170
O ×4 at 0.2290 0.4992 0.0236
O ×4 at 0.1630 0.7465 0.8316
O ×4 at 0.1661 0.7415 0.0827
O ×4 at 0.5811 0.2392 0.3263
O ×4 at 0.9101 0.7452 0.2401
O ×4 at 0.3358 0.2382 0.2314
O ×4 at 0.8238 0.2614 0.2880
O ×4 at 0.4244 0.7630 0.9293
O ×4 at 0.0207 0.4994 0.6943
O ×4 at 0.0068 0.9998 0.6888
O ×4 at 0.7534 0.4999 0.0968
O ×4 at 0.6742 0.7376 0.1497
O ×4 at 0.0804 0.2329 0.6304
O ×4 at 0.7464 0.5089 0.3487
O ×4 at 0.0650 0.2829 0.0054
O ×4 at 0.3358 0.2533 0.6038
O ×4 at 0.7489 0.4973 0.8448
O ×4 at 0.6648 0.7615 0.0184
O ×4 at 0.7401 0.0027 0.9717
O ×4 at 0.5037 0.5101 0.6167
Volume 1012.9 Å³ per formula unit, formation energy -4525 kcal/mol

---

LuCoC
Space group P4_2/mmc (No. 131), 6 atoms in the conventional cell
Cell: a = 3.605 Å, c = 6.584 Å
Lu ×2 at 0.5000 0.5000 0.7500
Co ×2 at 0.0000 0.0000 0.0000
C ×2 at 0.0000 0.5000 0.5000
Volume 42.8 Å³ per formula unit, formation energy -28 kcal/mol

---

LiCoP2O7
Space group P2_1/c (No. 14), 44 atoms in the conventional cell
Cell: a = 5.055 Å, b = 14.275 Å, c = 9.223 Å, β = 120.77 °
Li ×4 at 0.3930 0.3670 0.8970
Co ×4 at 0.5026 0.6859 0.7227
P ×4 at 0.0273 0.9411 0.2662
P ×4 at 0.8130 0.6798 0.4990
O ×4 at 0.2774 0.2378 0.8958
O ×4 at 0.7023 0.1280 0.6594
O ×4 at 0.5771 0.8134 0.8124
O ×4 at 0.1298 0.7060 0.5274
O ×4 at 0.2110 0.4077 0.1867
O ×4 at 0.1050 0.0407 0.3004
O ×4 at 0.1566 0.0748 0.9383
Volume 142.9 Å³ per formula unit, formation energy -549 kcal/mol

---

MgW2O4
Space group C2/m (No. 12), 28 atoms in the conventional cell
Cell: a = 14.632 Å, b = 2.781 Å, c = 10.191 Å, β = 133.65 °
Mg ×4 at 0.8544 0.5000 0.3695
W ×4 at 0.1587 0.5000 0.3467
W ×4 at 0.1710 0.0000 0.9987
O ×4 at 0.3355 0.5000 0.8003
O ×4 at 0.9687 0.5000 0.1572
O ×4 at 0.1357 0.0000 0.4849
O ×4 at 0.8244 0.0000 0.2026
Volume 75.0 Å³ per formula unit, formation energy -305 kcal/mol

---

LiHfRh2
Space group Fm-3m (No. 225), 16 atoms in the conventional cell
Cell: a = 6.160 Å
Li ×4 at 0.0000 0.5000 0.5000
Hf ×4 at 0.5000 0.5000 0.5000
Rh ×8 at 0.2500 0.2500 0.2500
Volume 58.4 Å³ per formula unit, formation energy -62 kcal/mol